## Mixtures of solids and their lowest-energy products at 0 K (computed)

TiTe2 + PdTe2: no products of lower energy found
ThO2 + Rb: no products of lower energy found
3 IrSe2 + 4 Er ⟶ 3 Ir + 2 Er2Se3   -18.12 ± 0.5 eV
Au2O3 + 2 Gd ⟶ 2 Au + Gd2O3   -18.74 ± 0.14 eV
Ag2Te + 2 Rb ⟶ 2 Ag + Rb2Te   -3.18 ± 0.19 eV
3 PdF4 + 2 W ⟶ 3 Pd + 2 WF6   -20.18 ± 0.3 eV
Li2Se + Bi2Se3: no products of lower energy found
MoCl6 + 2 Fe ⟶ 2 FeCl2 + MoCl2   -4.96 ± 0.18 eV
MnCl2 + CCl4: no products of lower energy found
NiF2 + Ir: no products of lower energy found

* * *

YbCl3 + WCl6: no products of lower energy found
TcS2 + 4 Li → Tc + 2 Li2S   -7.20 ± 0.2 eV
WO2 + Tl: no products of lower energy found
Y2Se3 + Np → NpSe + 2 YSe   -0.43 ± 0.2 eV
Pr2Te3 + Gd → GdTe + 2 PrTe   -1.33 ± 0.2 eV
Tm2Te3 + PbTe: no products of lower energy found

* * *

AlBr3 + IrBr3: no products of lower energy found

AlCl3 + TaCl5: no products of lower energy found

PdBr2 + LuBr3: no products of lower energy found

Cr2Te3 + HgTe: no products of lower energy found